# Crystal structures (calculated, ±0.05 eV/atom)

### LiBaCeSbO6
Space group F-43m (No. 216), 40 atoms in the conventional cell
Cell: a = 8.337 Å
Ba ×4 at 0.7500 0.7500 0.7500; neighbours 12 O at 2.95 Å
Li ×4 at 0.7500 0.7500 0.2500
Ce ×4 at 0.5000 0.5000 0.5000; neighbours 6 O at 2.20 Å
Sb ×4 at 0.0000 0.0000 0.0000; neighbours 6 O at 1.97 Å
O ×24 at 0.2634 0.5000 0.0000; neighbours 1 Sb at 1.97 Å, 1 Ce at 2.20 Å, 2 Ba at 2.95 Å
Volume 144.9 Å³ per formula unit, formation energy -2.646 eV/atom

### BaMg14Ce
Space group P-4m2 (No. 115), 16 atoms in the conventional cell
Cell: a = 7.213 Å, c = 7.880 Å
Ba ×1 at 0.0000 0.0000 0.5000; neighbours 14 Mg at 3.41–3.94 Å, 4 Ce at 5.10 Å
Ce ×1 at 0.5000 0.5000 0.5000; neighbours 14 Mg at 3.34–3.94 Å, 4 Ba at 5.10 Å
Mg ×1 at 0.5000 0.5000 0.0000; neighbours 8 Mg at 3.06 Å, 2 Ce at 3.94 Å
Mg ×1 at 0.0000 0.0000 0.0000; neighbours 8 Mg at 3.14 Å, 2 Ba at 3.94 Å
Mg ×2 at 0.0000 0.5000 0.5226; neighbours 9 Mg at 3.21–3.48 Å, 2 Ce at 3.61 Å, 2 Ba at 3.61 Å
Mg ×2 at 0.0000 0.5000 0.9298; neighbours 9 Mg at 3.08–3.22 Å
Mg ×8 at 0.7738 0.7168 0.2214; neighbours 8 Mg at 3.06–3.48 Å, 1 Ce at 3.34 Å, 1 Ba at 3.41 Å
Volume 409.9 Å³ per formula unit, formation energy -0.012 eV/atom

### BaMg14Ce
Space group P-6m2 (No. 187), 16 atoms in the conventional cell
Cell: a = 6.802 Å, c = 10.447 Å
Ba ×1 at 0.0000 0.0000 0.5000; neighbours 12 Mg at 3.39 Å, 2 Ce at 5.22 Å
Ce ×1 at 0.0000 0.0000 0.0000; neighbours 12 Mg at 3.28–3.40 Å, 2 Ba at 5.22 Å
Mg ×3 at 0.0097 0.5049 0.0000; neighbours 10 Mg at 3.16–3.50 Å, 2 Ce at 3.40 Å
Mg ×3 at 0.0180 0.5090 0.5000; neighbours 8 Mg at 3.22–3.32 Å, 2 Ba at 3.40 Å
Mg ×6 at 0.1758 0.8242 0.2429; neighbours 8 Mg at 3.16–3.40 Å, 1 Ce at 3.28 Å, 1 Ba at 3.39 Å
Mg ×2 at 0.6667 0.3333 0.2511; neighbours 12 Mg at 3.31–3.40 Å
Volume 418.6 Å³ per formula unit, formation energy 0.050 eV/atom

### Ba2MgCeNbO6
Space group P1 (No. 1), 11 atoms in the conventional cell
Cell: a = 5.614 Å, b = 5.673 Å, c = 6.381 Å, α = 113.82 °, β = 106.96 °, γ = 90.05 °
Ba ×1 at 0.7233 0.1851 0.3351; neighbours 8 O at 2.76–3.49 Å
Ba ×1 at 0.4193 0.7891 0.5530; neighbours 7 O at 2.64–3.02 Å
Ce ×1 at 0.0229 0.9560 0.8628; neighbours 6 O at 2.30–2.53 Å
Mg ×1 at 0.9556 0.5680 0.1159; neighbours 5 O at 2.01–2.11 Å
Nb ×1 at 0.4124 0.4801 0.9320; neighbours 5 O at 1.87–2.15 Å
O ×1 at 0.1866 0.2036 0.6694; neighbours 1 Nb at 1.87 Å, 1 Ce at 2.53 Å, 2 Ba at 2.64–2.81 Å
O ×1 at 0.8548 0.6927 0.4220; neighbours 1 Mg at 2.04 Å, 1 Ce at 2.47 Å, 4 Ba at 2.76–3.11 Å
O ×1 at 0.2580 0.7961 0.1236; neighbours 1 Nb at 2.08 Å, 1 Mg at 2.11 Å, 1 Ce at 2.30 Å, 2 Ba at 2.64–3.01 Å
O ×1 at 0.7002 0.7293 0.9401; neighbours 1 Mg at 2.01 Å, 1 Nb at 2.12 Å, 1 Ce at 2.49 Å, 2 Ba at 2.67–2.76 Å
O ×1 at 0.7089 0.2433 0.8972; neighbours 1 Mg at 2.01 Å, 1 Nb at 2.15 Å, 1 Ce at 2.40 Å, 3 Ba at 2.73–3.49 Å
O ×1 at 0.2581 0.3566 0.1488; neighbours 1 Mg at 2.09 Å, 1 Nb at 2.15 Å, 1 Ce at 2.34 Å, 2 Ba at 2.65–2.88 Å
Volume 176.2 Å³ per formula unit, formation energy -2.828 eV/atom

### NaBaCeMnO6
Space group F-43m (No. 216), 40 atoms in the conventional cell
Cell: a = 8.149 Å
Ba ×4 at 0.7500 0.2500 0.7500; neighbours 12 O at 2.89 Å
Na ×4 at 0.7500 0.7500 0.7500; neighbours 12 O at 2.89 Å
Ce ×4 at 0.0000 0.5000 0.0000; neighbours 6 O at 2.19 Å
Mn ×4 at 0.0000 0.0000 0.0000; neighbours 6 O at 1.88 Å
O ×24 at 0.7692 0.0000 0.0000; neighbours 1 Mn at 1.88 Å, 1 Ce at 2.19 Å, 2 Na at 2.89 Å, 2 Ba at 2.89 Å
Volume 135.3 Å³ per formula unit, formation energy -2.485 eV/atom

### Ba4CeMn3O12
Space group R-3m (No. 166), 60 atoms in the conventional cell
Cell: a = 5.780 Å, c = 28.594 Å
Ba ×6 at 0.0000 0.0000 0.7183; neighbours 12 O at 2.80–3.17 Å
Ba ×6 at 0.0000 0.0000 0.8687; neighbours 12 O at 2.89–3.05 Å
Ce ×3 at 0.3333 0.6667 0.6667; neighbours 6 O at 2.19 Å
Mn ×6 at 0.6667 0.3333 0.9201; neighbours 6 O at 1.86–1.96 Å, 1 Mn at 2.48 Å
Mn ×3 at 0.6667 0.3333 0.8333; neighbours 6 O at 1.90 Å, 2 Mn at 2.48 Å
O ×18 at 0.5105 0.0209 0.7114; neighbours 1 Mn at 1.86 Å, 1 Ce at 2.19 Å, 4 Ba at 2.90–3.17 Å
O ×18 at 0.8141 0.1859 0.7914; neighbours 2 Mn at 1.90–1.96 Å, 4 Ba at 2.80–2.90 Å
Volume 275.8 Å³ per formula unit, formation energy -2.821 eV/atom